Relaxed crystal structure (computed, ±0.03 eV per atom)

Sr2Cu2SnO7
Space group Ima2 (No. 46), 48 atoms in the conventional cell
Cell: a = 25.256 Å, b = 5.174 Å, c = 5.113 Å
Sr ×8 at 0.6397 0.4955 0.0237; neighbours 9 O at 2.48–2.91 Å
Cu ×8 at 0.5579 0.5020 0.5241; neighbours 4 O at 1.86 Å
Sn ×4 at 0.7500 0.9537 0.9661; neighbours 4 O at 1.91–2.03 Å
O ×4 at 0.7500 0.5744 0.0711; neighbours 2 Sn at 2.02 Å, 2 Sr at 2.82 Å
O ×8 at 0.5719 0.2501 0.2739; neighbours 2 Cu at 1.86 Å, 2 Sr at 2.49 Å
O ×8 at 0.5738 0.7500 0.7741; neighbours 2 Cu at 1.86 Å, 2 Sr at 2.48 Å
O ×8 at 0.6772 0.0277 0.0361; neighbours 1 Sn at 1.91 Å, 4 Sr at 2.60–2.91 Å
Volume 167.0 Å³ per formula unit, formation energy −19.37 eV per formula unit

---

Relaxed crystal structures (±1.2 kcal/mol per atom)

La5Mo4O16
Space group P-1 (No. 2), 25 atoms in the conventional cell
Cell: a = 5.612 Å, b = 5.614 Å, c = 10.344 Å, α = 93.51 °, β = 93.64 °, γ = 90.26 °
La ×2; neighbours 11 O at 2.36–3.21 Å
La ×2; neighbours 12 O at 2.38–3.26 Å
La ×1; neighbours 8 O at 2.38–2.60 Å
Mo ×2; neighbours 6 O at 1.93–2.18 Å, 1 Mo at 2.42 Å
Mo ×1; neighbours 6 O at 1.87–2.04 Å
Mo ×1; neighbours 6 O at 2.05–2.08 Å
O ×2; neighbours 2 Mo at 2.06–2.18 Å, 4 La at 2.42–3.24 Å
O ×2; neighbours 2 Mo at 1.96–2.05 Å, 3 La at 2.60–3.09 Å
O ×2; neighbours 1 Mo at 1.87 Å, 4 La at 2.46–3.23 Å
O ×2; neighbours 1 Mo at 1.93 Å, 3 La at 2.49–2.58 Å
O ×2; neighbours 1 Mo at 1.93 Å, 3 La at 2.51–2.57 Å
O ×2; neighbours 1 Mo at 1.99 Å, 3 La at 2.36–2.38 Å
O ×2; neighbours 2 Mo at 2.01–2.05 Å, 4 La at 2.63–3.26 Å
O ×2; neighbours 2 Mo at 2.04–2.08 Å, 3 La at 2.46–3.04 Å
Volume 324.6 Å³ per formula unit, formation energy -1704 kcal/mol

---

Mg6CdSb
Space group Amm2 (No. 38), 16 atoms in the conventional cell
Cell: a = 5.094 Å, b = 6.609 Å, c = 10.615 Å
Mg ×4; neighbours 2 Cd at 3.10–3.15 Å, 2 Sb at 3.11–3.14 Å, 8 Mg at 3.14–3.32 Å
Mg ×4; neighbours 8 Mg at 3.08–3.41 Å, 2 Cd at 3.12 Å, 2 Sb at 3.18 Å
Mg ×2; neighbours 10 Mg at 3.09–3.30 Å, 2 Cd at 3.12 Å
Mg ×2; neighbours 10 Mg at 3.08–3.30 Å, 2 Sb at 3.13 Å
Cd ×2; neighbours 10 Mg at 3.10–3.15 Å, 2 Sb at 3.30 Å
Sb ×2; neighbours 10 Mg at 3.11–3.18 Å, 2 Cd at 3.30 Å
Volume 178.7 Å³ per formula unit, formation energy -14 kcal/mol

---

Al2Si2O11
Space group P1 (No. 1), 15 atoms in the conventional cell
Cell: a = 5.131 Å, b = 5.231 Å, c = 9.144 Å, α = 76.67 °, β = 86.57 °, γ = 61.20 °
Al ×1; neighbours 6 O at 1.82–1.84 Å
Al ×1; neighbours 6 O at 1.82–1.84 Å
Si ×1; neighbours 4 O at 1.60–1.67 Å
Si ×1; neighbours 4 O at 1.60–1.67 Å
O ×1; neighbours 2 Al at 1.82–1.84 Å
O ×1; neighbours 2 Al at 1.83 Å
O ×1; neighbours 2 Al at 1.82 Å
O ×1; neighbours 1 O at 1.48 Å, 1 Si at 1.67 Å
O ×1; neighbours 1 O at 1.48 Å, 1 Si at 1.67 Å
O ×1; neighbours 2 Al at 1.83 Å
O ×1; neighbours 2 Al at 1.83–1.84 Å
O ×1; neighbours 2 Al at 1.82–1.84 Å
O ×1; neighbours 2 Si at 1.60 Å
O ×1; neighbours 2 Si at 1.60 Å
O ×1; neighbours 2 Si at 1.63 Å
Volume 208.9 Å³ per formula unit, formation energy -672 kcal/mol

---

FeNbF6
Space group P-1 (No. 2), 8 atoms in the conventional cell
Cell: a = 5.252 Å, b = 5.253 Å, c = 5.604 Å, α = 62.05 °, β = 63.14 °, γ = 61.00 °
Nb ×1; neighbours 6 F at 1.92–2.01 Å
Fe ×1; neighbours 6 F at 2.00–2.13 Å
F ×2; neighbours 1 Nb at 1.92 Å, 1 Fe at 2.13 Å
F ×2; neighbours 1 Fe at 2.00 Å, 1 Nb at 2.01 Å
F ×2; neighbours 1 Nb at 2.00 Å, 1 Fe at 2.04 Å
Volume 114.3 Å³ per formula unit, formation energy -527 kcal/mol

---

CaAl2O4
Space group Pnma (No. 62), 28 atoms in the conventional cell
Cell: a = 8.878 Å, b = 2.859 Å, c = 10.278 Å
Ca ×4; neighbours 8 O at 2.30–2.46 Å
Al ×4; neighbours 6 O at 1.91–1.98 Å
Al ×4; neighbours 6 O at 1.88–1.95 Å
O ×4; neighbours 3 Al at 1.88–1.93 Å, 2 Ca at 2.31 Å
O ×4; neighbours 3 Al at 1.91–1.95 Å, 2 Ca at 2.44 Å
O ×4; neighbours 3 Al at 1.93 Å, 2 Ca at 2.30 Å
O ×4; neighbours 3 Al at 1.95–1.98 Å, 2 Ca at 2.44 Å
Volume 65.2 Å³ per formula unit, formation energy -556 kcal/mol

---

Sr4GeAs4
Space group P-43n (No. 218), 72 atoms in the conventional cell
Cell: a = 12.749 Å
Sr ×24; neighbours 6 As at 3.14–3.30 Å, 1 Ge at 3.15 Å, 9 Sr at 4.10–4.47 Å
Sr ×8; neighbours 1 Ge at 3.17 Å, 6 As at 3.17–3.29 Å, 9 Sr at 4.10–4.47 Å
Ge ×6; neighbours 4 As at 2.45 Å, 4 Sr at 3.15 Å
Ge ×2; neighbours 4 As at 2.44 Å, 4 Sr at 3.17 Å
As ×24; neighbours 1 Ge at 2.45 Å, 6 Sr at 3.14–3.30 Å
As ×8; neighbours 1 Ge at 2.44 Å, 6 Sr at 3.15–3.29 Å
Volume 259.0 Å³ per formula unit, formation energy -237 kcal/mol

---

YTiFe11C
Space group Imm2 (No. 44), 28 atoms in the conventional cell
Cell: a = 4.837 Å, b = 8.571 Å, c = 8.510 Å
Y ×2; neighbours 2 C at 2.42 Å, 19 Fe at 2.97–3.30 Å, 1 Ti at 3.17 Å
Ti ×2; neighbours 13 Fe at 2.36–2.93 Å, 1 Y at 3.17 Å
Fe ×2; neighbours 1 C at 1.90 Å, 10 Fe at 2.46–2.71 Å, 2 Y at 3.05 Å
Fe ×2; neighbours 1 C at 1.91 Å, 8 Fe at 2.48–2.66 Å, 2 Ti at 2.71 Å, 2 Y at 3.11 Å
Fe ×4; neighbours 1 C at 1.89 Å, 9 Fe at 2.44–2.71 Å, 1 Ti at 2.66 Å, 2 Y at 3.07 Å
Fe ×8; neighbours 9 Fe at 2.41–2.63 Å, 1 Ti at 2.67 Å, 2 Y at 3.21–3.30 Å
Fe ×2; neighbours 1 Ti at 2.36 Å, 12 Fe at 2.60–2.97 Å, 1 Y at 2.97 Å
Fe ×4; neighbours 11 Fe at 2.42–2.97 Å, 2 Ti at 2.93 Å, 1 Y at 3.08 Å
C ×2; neighbours 4 Fe at 1.89–1.91 Å, 2 Y at 2.42 Å
Volume 176.4 Å³ per formula unit, formation energy -21 kcal/mol

---

Pr3Ni2Sn7
Space group Pmm2 (No. 25), 12 atoms in the conventional cell
Cell: a = 4.352 Å, b = 4.410 Å, c = 15.132 Å
Pr ×1; neighbours 2 Ni at 3.14 Å, 9 Sn at 3.22–3.55 Å, 4 Pr at 4.35–4.41 Å
Pr ×1; neighbours 10 Sn at 3.32–3.76 Å, 4 Ni at 3.34 Å, 6 Pr at 4.35–4.41 Å
Pr ×1; neighbours 10 Sn at 3.18–3.46 Å, 6 Pr at 4.35–4.41 Å
Ni ×1; neighbours 6 Sn at 2.57–2.70 Å, 2 Pr at 3.14 Å
Ni ×1; neighbours 5 Sn at 2.44–2.60 Å, 4 Pr at 3.34 Å
Sn ×1; neighbours 2 Ni at 2.57 Å, 1 Sn at 2.97 Å, 4 Pr at 3.22 Å
Sn ×1; neighbours 2 Ni at 2.57 Å, 4 Sn at 3.11 Å, 3 Pr at 3.46–3.55 Å
Sn ×1; neighbours 2 Ni at 2.60 Å, 4 Sn at 3.10 Å, 4 Pr at 3.30–3.41 Å
Sn ×1; neighbours 2 Ni at 2.59 Å, 4 Sn at 3.10 Å, 4 Pr at 3.31–3.45 Å
Sn ×1; neighbours 2 Ni at 2.70 Å, 5 Sn at 2.97–3.11 Å, 2 Pr at 3.26 Å
Sn ×1; neighbours 2 Sn at 2.85 Å, 6 Pr at 3.18–3.76 Å
Sn ×1; neighbours 1 Ni at 2.44 Å, 2 Sn at 2.85 Å, 6 Pr at 3.32–3.39 Å
Volume 290.4 Å³ per formula unit, formation energy -180 kcal/mol